## Relaxed crystal structures (calculated, from a machine-learned potential, ±5 kJ/mol per atom)

### PrCdGa
Space group P-62m (No. 189), 9 atoms in the conventional cell
Cell: a = 7.370 Å, c = 4.448 Å
Pr ×3 at 0.4213 0.4213 0.0000; neighbours 5 Ga at 3.10–3.13 Å, 6 Cd at 3.31–3.50 Å, 6 Pr at 3.82–4.45 Å
Cd ×3 at 0.7537 0.7537 0.5000; neighbours 4 Ga at 2.83–2.87 Å, 2 Cd at 3.14 Å, 6 Pr at 3.31–3.50 Å
Ga ×2 at 0.6667 0.3333 0.5000; neighbours 3 Cd at 2.83 Å, 6 Pr at 3.13 Å
Ga ×1 at 0.0000 0.0000 0.0000; neighbours 6 Cd at 2.87 Å, 3 Pr at 3.10 Å
Volume 69.7 Å³ per formula unit, formation energy -175 kJ/mol
Same arrangement of atoms: MgCeTl, HfOsAs, YbNiAl, LiPrGe

---

### CdGa2S4
Space group I-4 (No. 82), 14 atoms in the conventional cell
Cell: a = 5.531 Å, c = 10.137 Å
Cd ×2 at 0.5000 0.0000 0.7500; neighbours 4 S at 2.52 Å
Ga ×2 at 0.5000 0.5000 0.5000; neighbours 4 S at 2.28 Å
Ga ×2 at 0.0000 0.5000 0.7500; neighbours 4 S at 2.28 Å
S ×8 at 0.7704 0.7328 0.6128; neighbours 2 Ga at 2.28 Å, 1 Cd at 2.52 Å
Volume 155.1 Å³ per formula unit, formation energy -596 kJ/mol
Same arrangement of atoms: ZnAl2Te4, HgGa2Te4

---

### ZnCd4Ga10S20
Space group P1 (No. 1), 35 atoms in the conventional cell
Cell: a = 5.467 Å, b = 6.407 Å, c = 24.145 Å, α = 92.79 °, β = 90.03 °, γ = 115.25 °
Zn ×1 at 0.1946 0.3957 0.7997; neighbours 4 S at 2.35 Å
Cd ×1 at 0.0119 0.0178 0.9975; neighbours 4 S at 2.52 Å
Cd ×1 at 0.8030 0.6051 0.1993; neighbours 4 S at 2.51 Å
Cd ×1 at 0.5984 0.1966 0.4011; neighbours 4 S at 2.51 Å
Cd ×1 at 0.3926 0.7861 0.6028; neighbours 4 S at 2.52 Å
Ga ×1 at 0.6075 0.2169 0.8971; neighbours 4 S at 2.27 Å
Ga ×1 at 0.1997 0.3982 0.2998; neighbours 4 S at 2.28 Å
Ga ×1 at 0.4039 0.8066 0.0974; neighbours 4 S at 2.28 Å
Ga ×1 at 0.7937 0.5887 0.7039; neighbours 4 S at 2.28 Å
Ga ×1 at 0.9952 0.9893 0.5017; neighbours 4 S at 2.28 Å
Ga ×1 at 0.3107 0.6142 0.9464; neighbours 4 S at 2.28 Å
Ga ×1 at 0.1033 0.2060 0.1487; neighbours 4 S at 2.28 Å
Ga ×1 at 0.8995 0.7975 0.3505; neighbours 4 S at 2.28 Å
Ga ×1 at 0.6959 0.3888 0.5522; neighbours 4 S at 2.28 Å
Ga ×1 at 0.4904 0.9938 0.7524; neighbours 4 S at 2.28 Å
S ×1 at 0.4830 0.4958 0.1168; neighbours 2 Ga at 2.28 Å, 1 Cd at 2.52 Å
S ×1 at 0.0751 0.6778 0.5199; neighbours 2 Ga at 2.28 Å, 1 Cd at 2.52 Å
S ×1 at 0.2793 0.0869 0.3184; neighbours 2 Ga at 2.28 Å, 1 Cd at 2.52 Å
S ×1 at 0.6895 0.9064 0.9154; neighbours 2 Ga at 2.28 Å, 1 Cd at 2.52 Å
S ×1 at 0.8836 0.2832 0.7243; neighbours 2 Ga at 2.29 Å, 1 Zn at 2.36 Å
S ×1 at 0.1082 0.6835 0.0233; neighbours 2 Ga at 2.28 Å, 1 Cd at 2.52 Å
S ×1 at 0.6990 0.8658 0.4278; neighbours 2 Ga at 2.28 Å, 1 Cd at 2.52 Å
S ×1 at 0.9029 0.2739 0.2260; neighbours 2 Ga at 2.28 Å, 1 Cd at 2.52 Å
S ×1 at 0.2932 0.0908 0.8263; neighbours 2 Ga at 2.28 Å, 1 Zn at 2.35 Å
S ×1 at 0.4983 0.4586 0.6297; neighbours 2 Ga at 2.28 Å, 1 Cd at 2.52 Å
S ×1 at 0.0027 0.5179 0.8745; neighbours 2 Ga at 2.29 Å, 1 Zn at 2.35 Å
S ×1 at 0.5855 0.7132 0.2806; neighbours 2 Ga at 2.28 Å, 1 Cd at 2.51 Å
S ×1 at 0.7901 0.1222 0.0787; neighbours 2 Ga at 2.28 Å, 1 Cd at 2.52 Å
S ×1 at 0.1749 0.9044 0.6826; neighbours 2 Ga at 2.28 Å, 1 Cd at 2.52 Å
S ×1 at 0.3809 0.3043 0.4825; neighbours 2 Ga at 2.28 Å, 1 Cd at 2.51 Å
S ×1 at 0.4506 0.3445 0.9725; neighbours 2 Ga at 2.27 Å, 1 Cd at 2.52 Å
S ×1 at 0.0340 0.5222 0.3747; neighbours 2 Ga at 2.28 Å, 1 Cd at 2.51 Å
S ×1 at 0.2379 0.9303 0.1724; neighbours 2 Ga at 2.28 Å, 1 Cd at 2.51 Å
S ×1 at 0.6018 0.7039 0.7765; neighbours 2 Ga at 2.29 Å, 1 Zn at 2.35 Å
S ×1 at 0.8292 0.1131 0.5766; neighbours 2 Ga at 2.28 Å, 1 Cd at 2.52 Å
Volume 763.8 Å³ per formula unit, formation energy -3025 kJ/mol

---

### SmCdGa
Space group P-62m (No. 189), 9 atoms in the conventional cell
Cell: a = 7.284 Å, c = 4.399 Å
Sm ×3 at 0.4215 0.4215 0.0000; neighbours 5 Ga at 3.07–3.10 Å, 6 Cd at 3.26–3.46 Å, 6 Sm at 3.77–4.40 Å
Cd ×3 at 0.7527 0.7527 0.5000; neighbours 4 Ga at 2.79–2.84 Å, 2 Cd at 3.12 Å, 6 Sm at 3.26–3.46 Å
Ga ×2 at 0.6667 0.3333 0.5000; neighbours 3 Cd at 2.79 Å, 6 Sm at 3.10 Å
Ga ×1 at 0.0000 0.0000 0.0000; neighbours 6 Cd at 2.84 Å, 3 Sm at 3.07 Å
Volume 67.4 Å³ per formula unit, formation energy -174 kJ/mol
Same arrangement of atoms: YbMnGe, NaSrP, TmAgPb, YbCdSn

---

### Sr2CdGa
Space group Fm-3m (No. 225), 16 atoms in the conventional cell
Cell: a = 7.880 Å
Sr ×8 at 0.7500 0.7500 0.2500; neighbours 4 Ga at 3.41 Å, 4 Cd at 3.41 Å, 6 Sr at 3.94 Å
Cd ×4 at 0.5000 0.0000 0.0000; neighbours 8 Sr at 3.41 Å
Ga ×4 at 0.0000 0.5000 0.5000; neighbours 8 Sr at 3.41 Å
Volume 122.3 Å³ per formula unit, formation energy -127 kJ/mol
Same arrangement of atoms: Ba2HgIn, Sc2ZnAl, Ca2MgTl, Lu2CuAu

---

### SrCdGa
Space group C2/m (No. 12), 12 atoms in the conventional cell
Cell: a = 11.344 Å, b = 4.795 Å, c = 7.848 Å, β = 133.69 °
Sr ×4 at 0.4556 0.0000 0.7028; neighbours 6 Ga at 3.32–3.56 Å, 6 Cd at 3.32–3.57 Å, 6 Sr at 3.95–4.79 Å
Cd ×4 at 0.1724 0.0000 0.7341; neighbours 3 Ga at 2.79–3.07 Å, 1 Cd at 2.99 Å, 6 Sr at 3.32–3.57 Å
Ga ×4 at 0.3463 0.5000 0.8937; neighbours 1 Ga at 2.63 Å, 3 Cd at 2.79–3.07 Å, 6 Sr at 3.32–3.56 Å
Volume 77.2 Å³ per formula unit, formation energy -124 kJ/mol

---

### CdGa6Te10
Space group C2 (No. 5), 34 atoms in the conventional cell
Cell: a = 13.335 Å, b = 5.973 Å, c = 13.158 Å, β = 90.84 °
Cd ×2 at 0.5000 0.4001 0.0000; neighbours 4 Te at 2.79 Å
Ga ×4 at 0.9038 0.9043 0.3031; neighbours 4 Te at 2.57–2.67 Å
Ga ×4 at 0.6958 0.4105 0.3994; neighbours 4 Te at 2.56–2.66 Å
Ga ×4 at 0.7018 0.9020 0.8985; neighbours 4 Te at 2.62–2.66 Å
Te ×4 at 0.8592 0.6299 0.4559; neighbours 3 Ga at 2.64–2.67 Å
Te ×4 at 0.5510 0.6673 0.3459; neighbours 2 Ga at 2.56 Å
Te ×4 at 0.5410 0.1165 0.8369; neighbours 2 Ga at 2.62–2.63 Å, 1 Cd at 2.79 Å
Te ×4 at 0.7608 0.6307 0.7505; neighbours 3 Ga at 2.66 Å
Te ×4 at 0.6526 0.6891 0.0652; neighbours 2 Ga at 2.63 Å, 1 Cd at 2.79 Å
Volume 524.0 Å³ per formula unit, formation energy -702 kJ/mol

---

### YCdGa
Space group F-43m (No. 216), 12 atoms in the conventional cell
Cell: a = 6.845 Å
Y ×4 at 0.5000 0.0000 0.0000; neighbours 4 Cd at 2.96 Å, 4 Ga at 2.96 Å
Cd ×4 at 0.7500 0.2500 0.7500; neighbours 4 Y at 2.96 Å
Ga ×4 at 0.2500 0.7500 0.2500; neighbours 4 Y at 2.96 Å
Volume 80.2 Å³ per formula unit, formation energy 29 kJ/mol
Same arrangement of atoms: SmOF, AcOF